# Average Li voltages between lowest structures, 0 K (computed, ±0.14 V)

composition without Li  step                        Li per unit of it  voltage against Li metal (V)
Mn3P4O16                Li3Mn3P4O16 to Li5Mn3P4O16  3 to 5             4.04
Mn3P8O29                Li6Mn3P8O29 to Li9Mn3P8O29  6 to 9             4.87
Mn3SbO8                 Li2Mn3SbO8 to Li4Mn3SbO8    2 to 4             2.15
Mn3SnO8                 Li2Mn3SnO8 to Li4Mn3SnO8    2 to 4             2.35

* * *

# Average Li voltages between lowest structures, 0 K (±0.16 V)

composition without Li  step                            Li per unit of it  voltage against Li metal (V)
Mn3TiO8                 Li2Mn3TiO8 to Li4Mn3TiO8        2 to 4             2.58
Mn3TiP4O16              Mn3TiP4O16 to Li4Mn3TiP4O16     0 to 4             3.15
Mn3TiP6O24              Li6Mn3TiP6O24 to Li8Mn3TiP6O24  6 to 8             3.94
Mn3VO8                  Li2Mn3VO8 to Li4Mn3VO8          2 to 4             2.70
Mn4P3O12                Mn4P3O12 to LiMn4P3O12          0 to 1             3.78
Mn4P6O21                Mn4P6O21 to LiMn4P6O21          0 to 1             3.96